Bond lengths by coordination number (computed, machine-learned potential)

bond: P(V)–N
neighbours: 4
average length, median (Å): 1.64
average length, middle 80% (Å): 1.63–1.66
crystals: 23
example: LiPN2


| bond | neighbours | average length, median (Å) | average length, middle 80% (Å) | crystals | example |
| --- | --- | --- | --- | --- | --- |
| Cu(I)–N | 2 | 1.87 | 1.85–1.87 | 14 | CaCuN |


{"bond": "Cu(III)–F", "neighbours": "4", "average length, median (Å)": "1.75", "average length, middle 80% (Å)": "1.74–1.76", "crystals": "4", "example": "LiCu3F10"}
{"bond": "Cu(III)–F", "neighbours": "6", "average length, median (Å)": "1.87", "average length, middle 80% (Å)": "1.86–1.88", "crystals": "36", "example": "CaCuF5"}


bond  neighbours  average length, median (Å)  average length, middle 80% (Å)  crystals  example
Dy–F  6           2.18                        2.16–2.34                       5         BeDyNF6
Dy–F  8           2.27                        2.27–2.32                       7         KDy2F7